# Mixtures of solids and their lowest-energy products at 0 K (computed)

3 EuO + 2 Ho → 3 Eu + Ho2O3   -24 ± 4 kcal/mol
3 EuCl3 + Lu → 3 EuCl2 + LuCl3   -154 ± 6 kcal/mol
PdO + Ba → Pd + BaO   -105 ± 1.4 kcal/mol
2 PtI4 + GeI2 → GeI4 + 2 PtI3   -13 ± 2 kcal/mol